Bond lengths by coordination number (computed)

- Al(III)–Te: neighbours 4, average length, median 2.61 Å, average length, middle 80% 2.59–2.62 Å, crystals 9, example BaAl2Te4
- Ga(III)–Te: neighbours 4, average length, median 2.63 Å, average length, middle 80% 2.61–2.64 Å, crystals 16, example CdGa2Te4
- In(III)–Te: neighbours 4, average length, median 2.78 Å, average length, middle 80% 2.77–2.80 Å, crystals 18, example Ag3Cd2In3Te8

---

Solid-state reactions, energies at 0 K

Al2Te3 + 2 LuCl3 = 2 AlCl3 + Lu2Te3   -1 ± 9 kcal/mol
2 Ag2O + HfSe2 = 2 Ag2Se + HfO2   -165 ± 6 kcal/mol
2 K2Te + HfSe2 = 2 K2Se + HfTe2   25 ± 6 kcal/mol
3 Na2O + 2 AlN = 2 Na3N + Al2O3   82 ± 10 kcal/mol

---

Al2Te3 + Li2Te → 2 LiAlTe2   -0.49 ± 0.2 eV
P2O5 + 3 Rb2O → 2 Rb3PO4   -13.61 ± 0.3 eV
P2O5 + WO2 → WP2O7   -0.66 ± 0.17 eV
2 PbCl2 + CsCl → CsPb2Cl5   -0.24 ± 0.06 eV
5 HgCl2 + TlCl → TlHg5Cl11   -0.18 ± 0.12 eV
3 K2O + 2 CoO → K6Co2O5   -2.14 ± 0.2 eV
HfF4 + PrF3 → PrHfF7   0.29 ± 0.07 eV
Re2O7 + 3 Bi2O3 → 2 Bi3ReO8   -2.58 ± 0.4 eV

---

Crystal structures (±0.07 eV per atom)

BaAl2Te4
Space group P4/nbm (No. 125), 14 atoms in the conventional cell, origin choice 2
Cell: a = 8.444 Å, c = 6.690 Å
Ba ×2 at 0.2500 0.2500 0.0000
Al ×2 at 0.2500 0.7500 0.5000
Al ×2 at 0.7500 0.2500 0.0000
Te ×8 at 0.0812 0.9188 0.7488
Volume 238.5 Å³ per formula unit, formation energy −7.65 eV per formula unit

---

CeHfF7
Space group P2_1 (No. 4), 18 atoms in the conventional cell
Cell: a = 6.272 Å, b = 5.813 Å, c = 8.423 Å, β = 102.25 °
Ce ×2 at 0.8413 0.8001 0.8127
Hf ×2 at 0.6899 0.7898 0.2769
F ×2 at 0.0633 0.6264 0.0302
F ×2 at 0.5482 0.0606 0.7275
F ×2 at 0.5397 0.5341 0.7412
F ×2 at 0.0641 0.5112 0.7132
F ×2 at 0.7402 0.7996 0.5183
F ×2 at 0.6436 0.7822 0.0348
F ×2 at 0.1092 0.0197 0.7101
Volume 150.0 Å³ per formula unit, formation energy −37.56 eV per formula unit

---

FeTc2Cl
Space group Fm-3m (No. 225), 16 atoms in the conventional cell
Cell: a = 5.982 Å
Fe ×4 at 0.0000 0.0000 0.5000
Tc ×8 at 0.2500 0.2500 0.7500
Cl ×4 at 0.5000 0.5000 0.0000
Volume 53.5 Å³ per formula unit, formation energy 3.11 eV per formula unit

---

ThHg2
Space group P6_3/mmc (No. 194), 6 atoms in the conventional cell
Cell: a = 4.824 Å, c = 7.377 Å
Th ×2 at 0.0000 0.0000 0.2500
Hg ×4 at 0.3333 0.6667 0.0397
Volume 74.3 Å³ per formula unit, formation energy −1.46 eV per formula unit

---

KMg14Al
Space group P-6m2 (No. 187), 16 atoms in the conventional cell
Cell: a = 6.475 Å, c = 10.495 Å
K ×1 at 0.0000 0.0000 0.5000
Mg ×3 at 0.9912 0.4956 0.0000
Mg ×3 at 0.0092 0.5046 0.5000
Mg ×6 at 0.1680 0.8320 0.2329
Mg ×2 at 0.6667 0.3333 0.2576
Al ×1 at 0.0000 0.0000 0.0000
Volume 381.1 Å³ per formula unit, formation energy 1.69 eV per formula unit

---

CrV2O6
Space group P-1 (No. 2), 18 atoms in the conventional cell
Cell: a = 5.399 Å, b = 6.610 Å, c = 6.917 Å, α = 83.52 °, β = 77.60 °, γ = 71.14 °
V ×2 at 0.7551 0.6098 0.7854
V ×2 at 0.1943 0.8349 0.6048
Cr ×2 at 0.7455 0.0793 0.9181
O ×2 at 0.6432 0.8071 0.9654
O ×2 at 0.1351 0.9647 0.8308
O ×2 at 0.7671 0.3667 0.8894
O ×2 at 0.7763 0.0405 0.6298
O ×2 at 0.5442 0.6773 0.6218
O ×2 at 0.0708 0.6023 0.6617
Volume 114.0 Å³ per formula unit, formation energy −20.88 eV per formula unit

---

ZnSe2O10
Space group P-1 (No. 2), 26 atoms in the conventional cell
Cell: a = 6.956 Å, b = 7.586 Å, c = 8.112 Å, α = 72.55 °, β = 64.74 °, γ = 69.55 °
Zn ×2 at 0.9204 0.2570 0.7516
Se ×2 at 0.2682 0.8298 0.7799
Se ×2 at 0.0614 0.3025 0.3041
O ×2 at 0.8774 0.4957 0.8166
O ×2 at 0.7780 0.1374 0.0156
O ×2 at 0.1400 0.0218 0.6704
O ×2 at 0.8840 0.3497 0.5088
O ×2 at 0.5232 0.7540 0.6646
O ×2 at 0.8611 0.3398 0.1879
O ×2 at 0.6055 0.7369 0.1157
O ×2 at 0.4776 0.8665 0.3379
O ×2 at 0.5984 0.6695 0.3087
O ×2 at 0.4051 0.8858 0.1870
Volume 178.5 Å³ per formula unit, formation energy −4.94 eV per formula unit

---

Hf4Ni3Ga5
Space group P1 (No. 1), 36 atoms in the conventional cell
Cell: a = 6.350 Å, b = 7.561 Å, c = 13.538 Å, α = 93.32 °, β = 103.36 °, γ = 114.46 °
Hf ×1 at 0.4971 0.0482 0.5152
Hf ×1 at 0.4977 0.5449 0.0198
Hf ×1 at 0.9357 0.4481 0.9860
Hf ×1 at 0.9282 0.9478 0.4820
Hf ×1 at 0.9295 0.6986 0.7343
Hf ×1 at 0.9404 0.2054 0.2311
Hf ×1 at 0.4953 0.8075 0.7689
Hf ×1 at 0.5003 0.2873 0.2593
Hf ×1 at 0.0660 0.3748 0.6266
Hf ×1 at 0.0616 0.8712 0.1226
Hf ×1 at 0.0639 0.1221 0.8755
Hf ×1 at 0.0645 0.6245 0.3732
Ga ×1 at 0.5145 0.3616 0.6356
Ga ×1 at 0.5176 0.8826 0.1354
Ga ×1 at 0.5145 0.1465 0.8737
Ga ×1 at 0.5144 0.6267 0.3607
Ga ×1 at 0.1684 0.4930 0.8326
Ga ×1 at 0.1647 0.9881 0.3281
Ga ×1 at 0.8445 0.0102 0.6704
Ga ×1 at 0.8399 0.5016 0.1668
Ga ×1 at 0.1555 0.7483 0.5828
Ga ×1 at 0.1656 0.2435 0.0811
Ga ×1 at 0.8181 0.7466 0.9165
Ga ×1 at 0.8268 0.2520 0.4167
Ga ×1 at 0.2787 0.8340 0.9450
Ga ×1 at 0.2760 0.3167 0.4391
Ga ×1 at 0.5167 0.6807 0.5604
Ni ×1 at 0.5087 0.1828 0.0604
Ni ×1 at 0.2586 0.0622 0.6907
Ni ×1 at 0.2627 0.5668 0.1843
Ni ×1 at 0.5045 0.4394 0.8093
Ni ×1 at 0.5096 0.9337 0.3160
Ni ×1 at 0.7536 0.2501 0.7536
Ni ×1 at 0.7534 0.7516 0.2466
Ni ×1 at 0.7411 0.0017 0.9991
Ni ×1 at 0.7358 0.4995 0.5008
Volume 189.0 Å³ per formula unit, formation energy −7.20 eV per formula unit